# Crystal structures (calculated, ±1.5 kcal/mol per atom)

Li4Ni3Sn2Sb3O16
Space group Cm (No. 8), 56 atoms in the conventional cell
Cell: a = 10.491 Å, b = 6.094 Å, c = 9.688 Å, β = 90.33 °
Li ×2 at 0.1625 0.5000 0.8834; neighbours 4 O at 1.89–2.14 Å
Li ×2 at 0.4721 0.5000 0.9799; neighbours 4 O at 1.75–2.35 Å
Li ×2 at 0.4925 0.5000 0.5026; neighbours 4 O at 1.82–1.98 Å
Li ×2 at 0.8259 0.5000 0.4091; neighbours 4 O at 1.90–2.11 Å
Ni ×2 at 0.3305 0.5000 0.2167; neighbours 6 O at 2.04–2.10 Å
Ni ×4 at 0.9189 0.7446 0.7122; neighbours 6 O at 2.03–2.16 Å
Sn ×2 at 0.1781 0.5000 0.5037; neighbours 6 O at 1.94–2.34 Å
Sn ×2 at 0.8458 0.5000 0.9779; neighbours 6 O at 1.99–2.26 Å
Sb ×2 at 0.6725 0.5000 0.7146; neighbours 6 O at 1.92–2.05 Å
Sb ×4 at 0.0851 0.7473 0.2144; neighbours 6 O at 1.99–2.06 Å
O ×2 at 0.0153 0.5000 0.3372; neighbours 2 Sb at 2.06 Å, 1 Li at 2.11 Å, 1 Sn at 2.34 Å
O ×2 at 0.1624 0.5000 0.1044; neighbours 2 Sb at 2.02 Å, 1 Ni at 2.07 Å, 1 Li at 2.14 Å
O ×2 at 0.5030 0.5000 0.3148; neighbours 1 Li at 1.82 Å, 2 Sb at 2.02 Å, 1 Ni at 2.04 Å
O ×2 at 0.5094 0.5000 0.8042; neighbours 1 Li at 1.75 Å, 1 Sb at 1.92 Å, 2 Ni at 2.03 Å
O ×2 at 0.6651 0.5000 0.1039; neighbours 2 Sb at 2.06 Å, 1 Sn at 2.26 Å, 1 Li at 2.35 Å
O ×2 at 0.3425 0.5000 0.5967; neighbours 1 Li at 1.82 Å, 1 Sn at 1.94 Å, 2 Ni at 2.08 Å
O ×2 at 0.8267 0.5000 0.6057; neighbours 1 Li at 1.90 Å, 1 Sb at 1.94 Å, 2 Ni at 2.05 Å
O ×2 at 0.9865 0.5000 0.8414; neighbours 1 Li at 1.89 Å, 1 Sn at 1.99 Å, 2 Ni at 2.07 Å
O ×4 at 0.0894 0.7618 0.5943; neighbours 1 Li at 1.98 Å, 1 Sn at 2.05 Å, 1 Sb at 2.05 Å, 1 Ni at 2.13 Å
O ×4 at 0.2348 0.7238 0.3404; neighbours 1 Sb at 1.99 Å, 1 Li at 2.04 Å, 1 Ni at 2.08 Å, 1 Sn at 2.17 Å
O ×4 at 0.7538 0.7196 0.8434; neighbours 1 Li at 2.00 Å, 1 Sb at 2.02 Å, 1 Sn at 2.10 Å, 1 Ni at 2.16 Å
O ×4 at 0.9228 0.7553 0.1010; neighbours 1 Li at 1.97 Å, 1 Sb at 2.02 Å, 1 Ni at 2.10 Å, 1 Sn at 2.12 Å
Volume 309.7 Å³ per formula unit, formation energy -1132 kcal/mol

TlAlMo2O8
Space group P-3m1 (No. 164), 12 atoms in the conventional cell
Cell: a = 5.557 Å, c = 7.235 Å
Al ×1 at 0.0000 0.0000 0.0000; neighbours 6 O at 1.88 Å
Tl ×1 at 0.0000 0.0000 0.5000; neighbours 6 O at 2.94 Å
Mo ×2 at 0.6667 0.3333 0.2291; neighbours 4 O at 1.72–1.77 Å
O ×6 at 0.8419 0.1581 0.1530; neighbours 1 Mo at 1.77 Å, 1 Al at 1.88 Å, 1 Tl at 2.94 Å
O ×2 at 0.3333 0.6667 0.5329; neighbours 1 Mo at 1.72 Å
Volume 193.5 Å³ per formula unit, formation energy -599 kcal/mol
Same arrangement of atoms: TlScMo2O8

Mg14VC
Space group P1 (No. 1), 16 atoms in the conventional cell
Cell: a = 5.745 Å, b = 5.878 Å, c = 10.309 Å, α = 78.21 °, β = 87.36 °, γ = 83.92 °
Mg ×1 at 0.9272 0.1093 0.3975; neighbours 11 Mg at 2.92–3.47 Å
Mg ×1 at 0.7010 0.6477 0.2615; neighbours 10 Mg at 3.04–3.36 Å
Mg ×1 at 0.4176 0.2437 0.8796; neighbours 1 C at 2.27 Å, 10 Mg at 2.96–3.48 Å, 2 V at 3.00–3.13 Å
Mg ×1 at 0.1997 0.5522 0.4020; neighbours 12 Mg at 2.94–3.47 Å
Mg ×1 at 0.5000 0.6893 0.9552; neighbours 1 C at 2.25 Å, 1 V at 2.92 Å, 10 Mg at 2.97–3.36 Å
Mg ×1 at 0.4369 0.0147 0.4176; neighbours 11 Mg at 2.92–3.47 Å
Mg ×1 at 0.6862 0.9284 0.6829; neighbours 11 Mg at 2.96–3.30 Å, 1 V at 3.29 Å
Mg ×1 at 0.6893 0.1855 0.1244; neighbours 11 Mg at 2.97–3.43 Å, 1 V at 3.09 Å
Mg ×1 at 0.6858 0.4734 0.5790; neighbours 10 Mg at 3.01–3.48 Å, 1 V at 3.18 Å
Mg ×1 at 0.2161 0.9306 0.1677; neighbours 11 Mg at 2.94–3.38 Å
Mg ×1 at 0.1525 0.1992 0.6481; neighbours 10 Mg at 2.94–3.30 Å, 1 V at 3.01 Å
Mg ×1 at 0.1251 0.4424 0.1209; neighbours 1 C at 2.22 Å, 10 Mg at 2.94–3.43 Å, 1 V at 3.03 Å
Mg ×1 at 0.2138 0.6883 0.6811; neighbours 1 C at 2.28 Å, 1 V at 2.80 Å, 10 Mg at 2.94–3.34 Å
Mg ×1 at 0.9696 0.9056 0.9189; neighbours 1 C at 2.25 Å, 9 Mg at 2.96–3.38 Å, 2 V at 3.00–3.04 Å
V ×1 at 0.9110 0.4295 0.8601; neighbours 1 C at 1.85 Å, 11 Mg at 2.80–3.29 Å
C ×1 at 0.1681 0.5602 0.9036; neighbours 1 V at 1.85 Å, 5 Mg at 2.22–2.28 Å
Volume 338.7 Å³ per formula unit, formation energy 44 kcal/mol

UAs2
Space group P4/nmm (No. 129), 6 atoms in the conventional cell, origin choice 2
Cell: a = 3.940 Å, c = 8.130 Å
U ×2 at 0.2500 0.2500 0.2815; neighbours 9 As at 2.86–3.02 Å, 8 U at 3.94–4.52 Å
As ×2 at 0.7500 0.2500 0.0000; neighbours 4 As at 2.79 Å, 4 U at 3.02 Å
As ×2 at 0.2500 0.2500 0.6395; neighbours 5 U at 2.86–2.91 Å
Volume 63.1 Å³ per formula unit, formation energy -65 kcal/mol
Same arrangement of atoms: PaAs2

Na3CrF6
Space group Fm-3m (No. 225), 40 atoms in the conventional cell
Cell: a = 8.040 Å
Na ×8 at 0.7500 0.2500 0.2500; neighbours 12 F at 2.85 Å
Na ×4 at 0.0000 0.5000 0.5000; neighbours 6 F at 2.13 Å
Cr ×4 at 0.0000 0.0000 0.5000; neighbours 6 F at 1.89 Å
F ×24 at 0.0000 0.0000 0.7345; neighbours 1 Cr at 1.89 Å, 5 Na at 2.13–2.85 Å
Volume 129.9 Å³ per formula unit, formation energy -687 kcal/mol
Same arrangement of atoms: Rb3SbBr6, Rb3EuF6, Rb3InF6, Rb3ErF6

LiNi4P7O24
Space group P-1 (No. 2), 72 atoms in the conventional cell
Cell: a = 10.000 Å, b = 10.075 Å, c = 10.233 Å, α = 108.97 °, β = 111.34 °, γ = 105.69 °
Li ×2 at 0.4582 0.8459 0.4144; neighbours 3 O at 1.95–2.18 Å
Ni ×2 at 0.5040 0.1121 0.2594; neighbours 6 O at 1.83–2.23 Å
Ni ×2 at 0.9974 0.6194 0.9305; neighbours 6 O at 1.82–2.15 Å
Ni ×2 at 0.5011 0.6601 0.8880; neighbours 6 O at 1.94–2.09 Å
Ni ×2 at 0.9833 0.8284 0.4181; neighbours 6 O at 1.82–2.19 Å
P ×2 at 0.1912 0.9270 0.2544; neighbours 4 O at 1.48–1.61 Å
P ×2 at 0.7348 0.1824 0.1147; neighbours 4 O at 1.49–1.59 Å
P ×2 at 0.7335 0.9744 0.2511; neighbours 4 O at 1.46–1.58 Å
P ×2 at 0.1925 0.6176 0.4278; neighbours 4 O at 1.48–1.60 Å
P ×2 at 0.2443 0.3796 0.5176; neighbours 4 O at 1.46–1.60 Å
P ×2 at 0.2381 0.4483 0.9385; neighbours 4 O at 1.50–1.54 Å
P ×2 at 0.7696 0.7915 0.7892; neighbours 4 O at 1.47–1.58 Å
O ×2 at 0.6977 0.6724 0.6086; neighbours 2 P at 1.58–1.60 Å
O ×2 at 0.1857 0.8905 0.7808; neighbours 2 P at 1.58 Å
O ×2 at 0.0939 0.9073 0.3321; neighbours 1 P at 1.48 Å, 1 Ni at 1.82 Å
O ×2 at 0.8782 0.3256 0.1603; neighbours 1 P at 1.52 Å, 1 Ni at 1.88 Å
O ×2 at 0.3753 0.7276 0.5280; neighbours 1 P at 1.56 Å, 1 Ni at 1.88 Å, 1 Li at 2.13 Å
O ×2 at 0.1241 0.2261 0.4802; neighbours 1 P at 1.50 Å, 1 Ni at 1.85 Å
O ×2 at 0.6507 0.5696 0.9258; neighbours 1 P at 1.53 Å, 1 Ni at 1.94 Å
O ×2 at 0.8563 0.9608 0.8161; neighbours 2 P at 1.57–1.61 Å
O ×2 at 0.6363 0.0619 0.9437; neighbours 1 P at 1.49 Å, 1 Ni at 1.88 Å
O ×2 at 0.6255 0.0137 0.3184; neighbours 1 P at 1.55 Å, 1 Ni at 1.83 Å
O ×2 at 0.8291 0.4513 0.7388; neighbours 1 P at 1.52 Å, 1 Ni at 1.86 Å
O ×2 at 0.6530 0.8254 0.1055; neighbours 1 P at 1.46 Å, 1 Ni at 1.95 Å
O ×2 at 0.6337 0.2332 0.1848; neighbours 1 P at 1.54 Å, 2 Ni at 2.03–2.06 Å
O ×2 at 0.1005 0.4638 0.9652; neighbours 1 P at 1.53 Å, 2 Ni at 1.92–2.15 Å
O ×2 at 0.1265 0.0150 0.6103; neighbours 1 P at 1.54 Å, 2 Ni at 1.88–2.19 Å
O ×2 at 0.6206 0.7826 0.8025; neighbours 1 P at 1.53 Å, 2 Ni at 1.91–2.09 Å
O ×2 at 0.6115 0.5236 0.3253; neighbours 1 P at 1.46 Å, 1 Ni at 1.98 Å
O ×2 at 0.8444 0.5222 0.5290; neighbours 2 P at 1.57–1.60 Å
O ×2 at 0.1164 0.2403 0.1011; neighbours 1 P at 1.47 Å, 1 Ni at 2.07 Å
O ×2 at 0.8151 0.6694 0.2270; neighbours 1 P at 1.50 Å, 1 Ni at 1.83 Å
O ×2 at 0.9107 0.3092 0.5436; neighbours 1 P at 1.48 Å, 1 Ni at 2.01 Å
O ×2 at 0.6359 0.3944 0.0197; neighbours 1 P at 1.54 Å, 1 Ni at 1.99 Å
O ×2 at 0.3725 0.0113 0.3659; neighbours 1 P at 1.53 Å, 2 Li at 1.95–2.18 Å, 1 Ni at 2.23 Å
O ×2 at 0.1612 0.7781 0.1243; neighbours 1 P at 1.51 Å, 1 Ni at 1.82 Å
Volume 407.5 Å³ per formula unit, formation energy -1648 kcal/mol

LiDy2Ru
Space group Fm-3m (No. 225), 16 atoms in the conventional cell
Cell: a = 6.882 Å
Li ×4 at 0.0000 0.5000 0.0000; neighbours 8 Dy at 2.98 Å
Dy ×8 at 0.2500 0.2500 0.7500; neighbours 4 Ru at 2.98 Å, 4 Li at 2.98 Å, 6 Dy at 3.44 Å
Ru ×4 at 0.5000 0.5000 0.0000; neighbours 8 Dy at 2.98 Å
Volume 81.5 Å³ per formula unit, formation energy -21 kcal/mol
Same arrangement of atoms: MgYb2In, Ho2TcZn, LiDy2Os, Ho2CdIn

HoCo3Ni2
Space group P6/mmm (No. 191), 6 atoms in the conventional cell
Cell: a = 4.827 Å, c = 4.029 Å
Ho ×1 at 0.0000 0.0000 0.0000; neighbours 6 Ni at 2.79 Å, 12 Co at 3.14 Å, 2 Ho at 4.03 Å
Co ×3 at 0.5000 0.0000 0.5000; neighbours 4 Co at 2.41 Å, 4 Ni at 2.45 Å, 4 Ho at 3.14 Å
Ni ×2 at 0.3333 0.6667 0.0000; neighbours 6 Co at 2.45 Å, 3 Ho at 2.79 Å, 3 Ni at 2.79 Å
Volume 81.3 Å³ per formula unit, formation energy -26 kcal/mol
Same arrangement of atoms: CePd2Zn3